# Relaxed crystal structures (calculated, machine-learned potential, ±3 kJ/mol per atom)

### RbMg6SiO8
Space group Pm (No. 6), 16 atoms in the conventional cell
Cell: a = 5.308 Å, b = 6.984 Å, c = 5.555 Å, β = 90.45 °
Rb ×1; neighbours 8 O at 2.56–3.74 Å
Mg ×1; neighbours 4 O at 2.01–2.23 Å
Mg ×1; neighbours 4 O at 1.95–2.07 Å
Mg ×2; neighbours 4 O at 1.96–2.25 Å
Mg ×2; neighbours 4 O at 1.94–2.21 Å
Si ×1; neighbours 4 O at 1.63–1.69 Å
O ×2; neighbours 1 Si at 1.63 Å, 2 Mg at 2.00–2.02 Å, 1 Rb at 2.56 Å
O ×2; neighbours 4 Mg at 1.99–2.07 Å, 1 Rb at 3.74 Å
O ×1; neighbours 1 Si at 1.68 Å, 3 Mg at 2.09–2.25 Å
O ×1; neighbours 3 Mg at 1.96–1.99 Å, 2 Rb at 2.59–2.72 Å
O ×1; neighbours 1 Si at 1.69 Å, 3 Mg at 2.21–2.23 Å
O ×1; neighbours 3 Mg at 1.94 Å, 2 Rb at 2.68–3.10 Å
Volume 205.9 Å³ per formula unit, formation energy -4136 kJ/mol

### RbMg14SiO16
Space group Pm (No. 6), 32 atoms in the conventional cell
Cell: a = 4.142 Å, b = 8.169 Å, c = 11.927 Å, β = 90.00 °
Rb ×1; neighbours 5 O at 2.83–3.47 Å
Mg ×1; neighbours 6 O at 2.01–2.40 Å
Mg ×1; neighbours 6 O at 2.03–2.16 Å
Mg ×2; neighbours 5 O at 1.97–2.24 Å
Mg ×2; neighbours 6 O at 2.03–2.19 Å
Mg ×1; neighbours 5 O at 2.03–2.25 Å
Mg ×1; neighbours 5 O at 2.05–2.09 Å
Mg ×1; neighbours 6 O at 2.00–2.12 Å
Mg ×1; neighbours 6 O at 2.06–2.29 Å
Mg ×2; neighbours 5 O at 2.04–2.18 Å
Mg ×2; neighbours 6 O at 1.94–2.32 Å
Si ×1; neighbours 4 O at 1.63–1.71 Å
O ×1; neighbours 5 Mg at 2.03–2.07 Å
O ×1; neighbours 5 Mg at 2.05–2.16 Å, 1 Rb at 3.47 Å
O ×1; neighbours 1 Si at 1.71 Å, 5 Mg at 2.05–2.40 Å
O ×1; neighbours 5 Mg at 1.94–2.09 Å
O ×2; neighbours 5 Mg at 2.03–2.10 Å
O ×2; neighbours 6 Mg at 2.03–2.19 Å
O ×1; neighbours 1 Si at 1.64 Å, 3 Mg at 2.08–2.13 Å
O ×1; neighbours 3 Mg at 1.97–2.08 Å, 2 Rb at 2.83 Å
O ×1; neighbours 6 Mg at 2.00–2.25 Å
O ×1; neighbours 6 Mg at 2.03–2.29 Å
O ×2; neighbours 1 Si at 1.63 Å, 3 Mg at 2.06–2.32 Å, 1 Rb at 3.19 Å
O ×2; neighbours 6 Mg at 2.01–2.18 Å
Volume 403.6 Å³ per formula unit, formation energy -8845 kJ/mol

### Rb2MgSi5O12
Space group Pbca (No. 61), 160 atoms in the conventional cell
Cell: a = 13.262 Å, b = 13.283 Å, c = 13.754 Å
Rb ×8; neighbours 9 O at 2.85–3.55 Å
Rb ×8; neighbours 10 O at 3.05–3.58 Å
Mg ×8; neighbours 4 O at 1.91–1.93 Å
Si ×8; neighbours 4 O at 1.61 Å
Si ×8; neighbours 4 O at 1.57–1.64 Å
Si ×8; neighbours 4 O at 1.57–1.65 Å
Si ×8; neighbours 4 O at 1.57–1.64 Å
Si ×8; neighbours 4 O at 1.57–1.64 Å
O ×8; neighbours 2 Si at 1.61–1.64 Å, 1 Rb at 3.43 Å
O ×8; neighbours 2 Si at 1.63 Å, 1 Rb at 3.55 Å
O ×8; neighbours 2 Si at 1.62–1.65 Å, 1 Rb at 3.43 Å
O ×8; neighbours 1 Si at 1.57 Å, 1 Mg at 1.93 Å, 2 Rb at 3.17–3.31 Å
O ×8; neighbours 2 Si at 1.62–1.64 Å, 1 Rb at 3.03 Å
O ×8; neighbours 2 Si at 1.62 Å, 1 Rb at 3.27 Å
O ×8; neighbours 1 Si at 1.57 Å, 1 Mg at 1.92 Å, 3 Rb at 3.20–3.49 Å
O ×8; neighbours 2 Si at 1.63 Å, 2 Rb at 2.93–3.50 Å
O ×8; neighbours 1 Si at 1.57 Å, 1 Mg at 1.93 Å, 2 Rb at 3.05–3.16 Å
O ×8; neighbours 2 Si at 1.61–1.64 Å, 2 Rb at 3.28–3.58 Å
O ×8; neighbours 1 Si at 1.57 Å, 1 Mg at 1.91 Å, 2 Rb at 2.85–3.57 Å
O ×8; neighbours 2 Si at 1.63 Å, 1 Rb at 2.91 Å
Volume 302.9 Å³ per formula unit, formation energy -5943 kJ/mol

### RbMg14SiO16
Space group Pm (No. 6), 32 atoms in the conventional cell
Cell: a = 4.152 Å, b = 7.882 Å, c = 10.767 Å, β = 90.14 °
Rb ×1; neighbours 5 O at 2.56–2.79 Å
Mg ×1; neighbours 5 O at 1.94–2.11 Å
Mg ×1; neighbours 6 O at 1.97–2.16 Å
Mg ×1; neighbours 5 O at 1.91–2.16 Å
Mg ×1; neighbours 5 O at 2.04–2.14 Å
Mg ×1; neighbours 6 O at 2.00–2.46 Å
Mg ×1; neighbours 5 O at 2.04–2.08 Å
Mg ×2; neighbours 6 O at 1.97–2.36 Å
Mg ×2; neighbours 5 O at 2.01–2.17 Å
Mg ×2; neighbours 6 O at 1.95–2.55 Å
Mg ×2; neighbours 5 O at 2.07–2.17 Å
Si ×1; neighbours 4 O at 1.68–1.80 Å
O ×2; neighbours 1 Si at 1.80 Å, 5 Mg at 2.06–2.55 Å
O ×2; neighbours 4 Mg at 1.94–2.09 Å, 1 Rb at 2.72 Å
O ×2; neighbours 6 Mg at 1.91–2.36 Å
O ×2; neighbours 5 Mg at 2.06–2.19 Å
O ×1; neighbours 1 Si at 1.68 Å, 3 Mg at 1.97–2.00 Å
O ×1; neighbours 5 Mg at 2.04–2.17 Å
O ×1; neighbours 6 Mg at 1.99–2.46 Å
O ×1; neighbours 3 Mg at 2.00–2.01 Å, 2 Rb at 2.56 Å
O ×1; neighbours 1 Si at 1.69 Å, 4 Mg at 2.04–2.16 Å
O ×1; neighbours 5 Mg at 2.07–2.11 Å
O ×1; neighbours 5 Mg at 1.97–2.12 Å
O ×1; neighbours 5 Mg at 2.08–2.17 Å, 1 Rb at 2.79 Å
Volume 352.3 Å³ per formula unit, formation energy -8630 kJ/mol

### RbMg6SiO8
Space group P1 (No. 1), 16 atoms in the conventional cell
Cell: a = 4.161 Å, b = 4.161 Å, c = 11.358 Å, α = 93.07 °, β = 94.56 °, γ = 90.24 °
Rb ×1; neighbours 6 O at 2.61–3.67 Å
Mg ×1; neighbours 6 O at 2.08–2.39 Å
Mg ×1; neighbours 6 O at 1.95–2.21 Å
Mg ×1; neighbours 6 O at 2.01–2.23 Å
Mg ×1; neighbours 5 O at 2.05–2.09 Å
Mg ×1; neighbours 6 O at 2.01–2.23 Å
Mg ×1; neighbours 5 O at 2.06–2.09 Å
Si ×1; neighbours 3 O at 1.61–1.81 Å
O ×1; neighbours 1 Si at 1.81 Å, 5 Mg at 2.05–2.39 Å
O ×1; neighbours 5 Mg at 2.08–2.13 Å, 1 Rb at 3.67 Å
O ×1; neighbours 5 Mg at 1.95–2.11 Å
O ×1; neighbours 5 Mg at 2.08–2.21 Å, 1 Rb at 3.42 Å
O ×1; neighbours 1 Si at 1.61 Å, 1 Mg at 2.01 Å, 2 Rb at 2.62–2.82 Å
O ×1; neighbours 6 Mg at 2.05–2.23 Å
O ×1; neighbours 1 Si at 1.61 Å, 1 Mg at 2.01 Å, 2 Rb at 2.61–2.83 Å
O ×1; neighbours 6 Mg at 2.06–2.23 Å
Volume 195.8 Å³ per formula unit, formation energy -4153 kJ/mol

### Rb3MgTbV2O8
Space group P1 (No. 1), 15 atoms in the conventional cell
Cell: a = 5.527 Å, b = 5.944 Å, c = 8.637 Å, α = 85.11 °, β = 89.02 °, γ = 66.21 °
Rb ×1; neighbours 9 O at 2.64–3.71 Å
Rb ×1; neighbours 8 O at 2.85–3.37 Å
Rb ×1; neighbours 7 O at 2.86–3.50 Å
Tb ×1; neighbours 6 O at 2.21–2.61 Å
Mg ×1; neighbours 5 O at 1.97–2.10 Å
V ×1; neighbours 4 O at 1.69–1.89 Å
V ×1; neighbours 4 O at 1.70–1.88 Å
O ×1; neighbours 1 V at 1.69 Å, 4 Rb at 2.64–3.50 Å
O ×1; neighbours 1 V at 1.70 Å, 5 Rb at 2.85–3.65 Å
O ×1; neighbours 1 V at 1.84 Å, 1 Mg at 1.97 Å, 1 Tb at 2.21 Å, 2 Rb at 3.37–3.47 Å
O ×1; neighbours 1 V at 1.87 Å, 1 Mg at 2.00 Å, 1 Tb at 2.31 Å, 2 Rb at 2.95–3.18 Å
O ×1; neighbours 1 V at 1.89 Å, 1 Mg at 2.10 Å, 1 Tb at 2.28 Å, 3 Rb at 2.87–3.33 Å
O ×1; neighbours 1 V at 1.88 Å, 1 Mg at 2.08 Å, 1 Tb at 2.28 Å, 2 Rb at 3.09–3.19 Å
O ×1; neighbours 1 V at 1.78 Å, 1 Tb at 2.27 Å, 3 Rb at 2.92–3.10 Å
O ×1; neighbours 1 V at 1.78 Å, 1 Mg at 2.02 Å, 1 Tb at 2.61 Å, 3 Rb at 2.93–3.71 Å
Volume 258.7 Å³ per formula unit, formation energy -3686 kJ/mol


# Relaxed crystal structures (±0.03 eV/atom)

RbMg14TiO16
Space group Pmm2 (No. 25), 32 atoms in the conventional cell
Cell: a = 4.270 Å, b = 8.502 Å, c = 8.828 Å
Rb ×1 at 0.0000 0.5000 0.5349; neighbours 10 O at 2.25–3.53 Å
Mg ×1 at 0.0000 0.0000 0.4954; neighbours 6 O at 1.88–2.32 Å
Mg ×1 at 0.0000 0.5000 0.0130; neighbours 6 O at 1.87–2.27 Å
Mg ×1 at 0.5000 0.0000 0.2536; neighbours 6 O at 2.06–2.29 Å
Mg ×1 at 0.5000 0.0000 0.7387; neighbours 6 O at 2.12–2.25 Å
Mg ×1 at 0.5000 0.5000 0.2414; neighbours 6 O at 1.89–2.19 Å
Mg ×1 at 0.5000 0.5000 0.7794; neighbours 5 O at 2.02–2.14 Å
Mg ×2 at 0.5000 0.2508 0.0042; neighbours 6 O at 2.09–2.24 Å
Mg ×2 at 0.5000 0.2524 0.4874; neighbours 6 O at 2.12–2.32 Å
Mg ×2 at 0.0000 0.2543 0.2573; neighbours 6 O at 2.10–2.28 Å
Mg ×2 at 0.0000 0.2492 0.7499; neighbours 6 O at 2.12–2.28 Å
Ti ×1 at 0.0000 0.0000 0.0009; neighbours 6 O at 1.99–2.15 Å
O ×2 at 0.0000 0.2337 0.9994; neighbours 1 Ti at 1.99 Å, 5 Mg at 2.14–2.28 Å
O ×2 at 0.0000 0.2211 0.4929; neighbours 5 Mg at 1.88–2.28 Å, 1 Rb at 2.40 Å
O ×2 at 0.5000 0.2425 0.2406; neighbours 6 Mg at 2.06–2.19 Å
O ×2 at 0.5000 0.2553 0.7501; neighbours 6 Mg at 2.10–2.32 Å, 2 Rb at 3.53 Å
O ×1 at 0.5000 0.0000 0.9938; neighbours 4 Mg at 2.13–2.29 Å, 2 Ti at 2.14 Å
O ×1 at 0.5000 0.0000 0.4986; neighbours 6 Mg at 2.12–2.16 Å
O ×1 at 0.5000 0.5000 0.0078; neighbours 6 Mg at 2.02–2.14 Å
O ×1 at 0.5000 0.5000 0.4552; neighbours 3 Mg at 1.89–2.12 Å, 2 Rb at 2.25 Å
O ×1 at 0.0000 0.0000 0.2379; neighbours 1 Ti at 2.09 Å, 5 Mg at 2.14–2.27 Å
O ×1 at 0.0000 0.0000 0.7577; neighbours 5 Mg at 2.12–2.32 Å, 1 Ti at 2.15 Å
O ×1 at 0.0000 0.5000 0.2274; neighbours 5 Mg at 1.89–2.14 Å, 1 Rb at 2.72 Å
O ×1 at 0.0000 0.5000 0.8012; neighbours 5 Mg at 1.87–2.18 Å, 1 Rb at 2.35 Å
Volume 320.5 Å³ per formula unit, formation energy -2.845 eV/atom

---

RbMg6TiO8
Space group Pmm2 (No. 25), 16 atoms in the conventional cell
Cell: a = 4.189 Å, b = 7.997 Å, c = 5.644 Å
Rb ×1 at 0.0000 0.0000 0.1334; neighbours 10 O at 2.41–3.31 Å
Mg ×1 at 0.5000 0.5000 0.4135; neighbours 5 O at 2.03–2.10 Å
Mg ×1 at 0.5000 0.0000 0.5790; neighbours 5 O at 1.93–2.12 Å
Mg ×2 at 0.5000 0.2401 0.0167; neighbours 5 O at 2.00–2.32 Å
Mg ×2 at 0.0000 0.2479 0.5610; neighbours 5 O at 1.98–2.23 Å
Ti ×1 at 0.0000 0.5000 0.0564; neighbours 5 O at 1.86–2.10 Å
O ×2 at 0.0000 0.2891 0.9158; neighbours 1 Ti at 1.86 Å, 3 Mg at 2.03–2.21 Å, 1 Rb at 2.62 Å
O ×2 at 0.5000 0.2430 0.4279; neighbours 5 Mg at 2.06–2.32 Å, 2 Rb at 3.31 Å
O ×1 at 0.5000 0.5000 0.0547; neighbours 3 Mg at 2.03–2.09 Å, 2 Ti at 2.09 Å
O ×1 at 0.5000 0.0000 0.9207; neighbours 3 Mg at 1.93–2.00 Å, 2 Rb at 2.41 Å
O ×1 at 0.0000 0.5000 0.4277; neighbours 1 Ti at 2.10 Å, 4 Mg at 2.10–2.15 Å
O ×1 at 0.0000 0.0000 0.5725; neighbours 4 Mg at 1.98–2.09 Å, 2 Rb at 2.48–3.17 Å
Volume 189.1 Å³ per formula unit, formation energy -2.628 eV/atom